KF with fluorides of the lanthanides (computed, machine-learned potential, ±0.04 eV)

element,reaction,energy per formula unit of product (eV),change in volume (%)
La,LaF3 + KF -> KLaF4,-0.23,2.6
Ce,CeF3 + KF -> KCeF4,-0.28,2.1
Pr,PrF3 + KF -> KPrF4,-0.28,1.9
Nd,NdF3 + KF -> KNdF4,-0.30,1.7
Sm,SmF3 + KF -> KSmF4,-0.33,-1.4
Eu,EuF3 + KF -> KEuF4,-0.31,-1.6
Ho,HoF3 + KF -> KHoF4,-0.31,13.3
Er,ErF3 + KF -> KErF4,-0.34,13.0


TlF3 with fluorides of the alkali metals (±4 kJ/mol)

element  reaction              energy per formula unit of product (kJ/mol)  change in volume (%)
K        KF + TlF3 -> KTlF4    −57                                          8.7
Rb       RbF + TlF3 -> RbTlF4  −61                                          14.6
Cs       CsF + TlF3 -> CsTlF4  −71                                          13.4


KF with fluorides of the lanthanides (±10 kJ/mol)

- Tb: reaction 3 TbF3 + KF -> KTb3F10, reaction energy per formula unit formed -29 kJ/mol, change in volume 7.2 %
- Dy: reaction 3 DyF3 + KF -> KDy3F10, reaction energy per formula unit formed -44 kJ/mol, change in volume 6.9 %
- Ho: reaction 3 HoF3 + KF -> KHo3F10, reaction energy per formula unit formed -50 kJ/mol, change in volume 6.5 %
- Er: reaction 3 ErF3 + KF -> KEr3F10, reaction energy per formula unit formed -56 kJ/mol, change in volume 6.2 %
- Yb: reaction 3 YbF3 + KF -> KYb3F10, reaction energy per formula unit formed -65 kJ/mol, change in volume 4.7 %
- Lu: reaction 3 LuF3 + KF -> KLu3F10, reaction energy per formula unit formed -116 kJ/mol, change in volume 8.1 %


CoF3 with fluorides of the alkali metals (±1 kcal/mol)

Li: reaction LiF + CoF3 → LiCoF4; energy per formula unit of product -4 kcal/mol. Na: reaction NaF + CoF3 → NaCoF4; energy per formula unit of product -10 kcal/mol. K: reaction KF + CoF3 → KCoF4; energy per formula unit of product -17 kcal/mol. Cs: reaction CsF + CoF3 → CsCoF4; energy per formula unit of product -23 kcal/mol.


Average voltages against Al, lowest structures at 0 K (±0.12 V)

composition without Al  step                    Al per unit of it  voltage against Al metal (V)
Ba2V2F11                Ba2V2F11 to Ba2AlV2F11  0 to 1             2.20
CrF5                    CrF5 to AlCrF5          0 to 1             3.71
VF5                     VF5 to AlVF5            0 to 1             2.89


BaF2 with fluorides of group 13 (±1.2 kcal/mol)

- Al: reaction AlF3 + BaF2 ⟶ BaAlF5, energy per formula unit of product -10 kcal/mol
- Ga: reaction GaF3 + BaF2 ⟶ BaGaF5, energy per formula unit of product -12 kcal/mol
- In: reaction InF3 + BaF2 ⟶ BaInF5, energy per formula unit of product -6 kcal/mol


RbF with fluorides of the 3d metals (±0.8 kcal/mol)

element: Mn, Fe, Co, Ni, Cu, Zn
reaction: MnF2 + RbF ⟶ RbMnF3, FeF2 + RbF ⟶ RbFeF3, CoF2 + RbF ⟶ RbCoF3, NiF2 + RbF ⟶ RbNiF3, CuF2 + RbF ⟶ RbCuF3, ZnF2 + RbF ⟶ RbZnF3
reaction energy per formula unit formed (kcal/mol): -14, -13, -12, -12, -14, -12


ScF3 with fluorides of the alkali metals (±1 kcal/mol)

| element | reaction | reaction energy per formula unit formed (kcal/mol) |
| --- | --- | --- |
| Li | LiF + ScF3 -> LiScF4 | -1 |
| K | KF + ScF3 -> KScF4 | -10 |
| Rb | RbF + ScF3 -> RbScF4 | -13 |